Relaxed crystal structures (calculated, machine-learned potential, ±1.2 kcal/mol per atom)

LiMg2
Space group I4/mmm (No. 139), 6 atoms in the conventional cell
Cell: a = 3.446 Å, c = 10.511 Å
Li ×2 at 0.0000 0.0000 0.5000; neighbours 8 Mg at 2.96 Å
Mg ×4 at 0.0000 0.0000 0.8408; neighbours 4 Li at 2.96 Å, 9 Mg at 3.09–3.45 Å
Volume 62.4 Å³ per formula unit, formation energy -4 kcal/mol

LiMg3
Space group Fm-3m (No. 225), 16 atoms in the conventional cell
Cell: a = 7.008 Å
Li ×4 at 0.0000 0.5000 0.5000; neighbours 8 Mg at 3.03 Å
Mg ×4 at 0.0000 0.5000 0.0000; neighbours 8 Mg at 3.03 Å
Mg ×8 at 0.2500 0.2500 0.7500; neighbours 10 Mg at 3.03–3.50 Å, 4 Li at 3.03 Å
Volume 86.1 Å³ per formula unit, formation energy -3 kcal/mol
Same arrangement of atoms: Rb3Ho, Rb3Hg, Sr3In, Rb3Mn

LiMg
Space group C2 (No. 5), 12 atoms in the conventional cell
Cell: a = 9.058 Å, b = 5.523 Å, c = 5.806 Å, β = 119.54 °
Li ×4 at 0.8407 0.8186 0.5081; neighbours 4 Li at 2.93–3.19 Å, 7 Mg at 3.03–3.16 Å
Li ×2 at 0.0000 0.5123 0.0000; neighbours 2 Li at 3.01 Å, 8 Mg at 3.02–3.16 Å
Mg ×2 at 0.0000 0.3175 0.5000; neighbours 8 Li at 3.06–3.13 Å, 4 Mg at 3.07–3.14 Å
Mg ×4 at 0.3301 0.5142 0.9910; neighbours 7 Li at 3.02–3.16 Å, 5 Mg at 3.03–3.14 Å
Volume 42.1 Å³ per formula unit, formation energy -1 kcal/mol